Lowest-energy products of mixtures of solids, 0 K (computed)

B2S3 + ZrS2: no products of lower energy found
B2O3 + 2 Ac = 2 B + Ac2O3   −4.88 ± 0.14 eV
3 CuS + 2 Dy = 3 Cu + Dy2S3   −10.30 ± 0.3 eV

* * *

Bond lengths by coordination number

bond: B–S, Ga–S, Tl–S
neighbours: 3, 3, 3
average length, median (Å): 1.81, 2.30, 2.90
average length, middle 80% (Å): 1.80–1.83, 2.21–2.63, 2.79–3.27
crystals: 40, 8, 6
example: Rb3BS3, Nd9Ga5S21, Tl2S

* * *

Polymorphs of BS2 (±7 meV/atom)

A) P-1, 64.4 Å³ per formula unit, energy above the lowest 69 meV/atom; a = 4.095 Å, b = 13.802 Å, c = 14.197 Å, α = 76.8 °, β = 81.8 °, γ = 86.9 °
   B: 3 S at 1.80–1.83 Å
   S: 1 to 2 B at 1.80–1.83 Å, 0 to 1 S at 2.07 Å
B) P2_1/c, 61.6 Å³ per formula unit, energy above the lowest 0 meV/atom; a = 12.033 Å, b = 3.963 Å, c = 21.670 Å, β = 107.6 °
   B: 3 S at 1.79–1.82 Å
   S: 1 to 2 B at 1.79–1.82 Å, 0 to 1 S at 2.06 Å